Crystal structures (computed, machine-learned potential, ±0.05 eV per atom)

### UF5
Space group I4/m (No. 87), 12 atoms in the conventional cell
Cell: a = 6.471 Å, c = 4.464 Å
U ×2 at 0.0000 0.0000 0.0000; neighbours 6 F at 2.01–2.23 Å
F ×8 at 0.3892 0.7901 0.5000; neighbours 1 U at 2.01 Å
F ×2 at 0.0000 0.0000 0.5000; neighbours 2 U at 2.23 Å
Volume 93.5 Å³ per formula unit, formation energy -21.66 eV per formula unit

### SrRe3O9
Space group Pnn2 (No. 34), 52 atoms in the conventional cell
Cell: a = 9.176 Å, b = 9.247 Å, c = 9.153 Å
Sr ×4 at 0.8254 0.8244 0.1718; neighbours 9 O at 2.55–3.02 Å
Re ×2 at 0.0000 0.5000 0.8657; neighbours 6 O at 1.90–1.96 Å, 1 Re at 2.52 Å
Re ×4 at 0.0060 0.3599 0.5043; neighbours 6 O at 1.85–1.98 Å, 1 Re at 2.59 Å
Re ×4 at 0.8627 0.0014 0.5012; neighbours 6 O at 1.89–2.01 Å, 1 Re at 2.52 Å
Re ×2 at 0.5000 0.0000 0.6410; neighbours 6 O at 1.87–1.97 Å, 1 Re at 2.52 Å
O ×2 at 0.0000 0.0000 0.6613; neighbours 2 Re at 1.93 Å
O ×4 at 0.8606 0.7971 0.4929; neighbours 2 Re at 1.89 Å, 1 Sr at 2.97 Å
O ×4 at 0.9937 0.6401 0.2975; neighbours 2 Re at 1.89–1.93 Å, 1 Sr at 2.57 Å
O ×4 at 0.8384 0.4946 0.5084; neighbours 2 Re at 1.96–1.98 Å, 1 Sr at 2.64 Å
O ×4 at 0.9944 0.6630 0.0025; neighbours 2 Re at 1.96 Å, 1 Sr at 2.65 Å
O ×4 at 0.8604 0.2064 0.5028; neighbours 2 Re at 1.90–1.95 Å, 1 Sr at 2.55 Å
O ×4 at 0.7963 0.5034 0.1392; neighbours 2 Re at 1.87–1.93 Å, 1 Sr at 2.99 Å
O ×4 at 0.7934 0.4946 0.8571; neighbours 2 Re at 1.90–1.95 Å, 1 Sr at 2.56 Å
O ×4 at 0.4994 0.1390 0.2064; neighbours 2 Re at 1.85–1.94 Å, 1 Sr at 3.02 Å
O ×2 at 0.5000 0.5000 0.8301; neighbours 2 Re at 2.01 Å, 2 Sr at 2.70 Å
Volume 194.2 Å³ per formula unit, formation energy -23.51 eV per formula unit

### Fe4O5F3
Space group C2/m (No. 12), 48 atoms in the conventional cell
Cell: a = 13.586 Å, b = 6.295 Å, c = 6.849 Å, β = 120.01 °
Fe ×4 at 0.7609 0.5000 0.7721; neighbours 3 O at 1.86–1.93 Å, 3 F at 1.99–2.06 Å
Fe ×2 at 0.0000 0.5000 0.0000; neighbours 4 O at 1.91–1.97 Å, 2 F at 2.01 Å
Fe ×4 at 0.6223 0.0000 0.6548; neighbours 5 O at 1.91–2.01 Å, 1 F at 2.26 Å
Fe ×4 at 0.6262 0.5000 0.1308; neighbours 4 O at 1.83–1.89 Å, 2 F at 2.11–2.14 Å
Fe ×2 at 0.0000 0.0000 0.5000; neighbours 2 O at 1.87 Å, 4 F at 1.99 Å
O ×8 at 0.7573 0.1933 0.7572; neighbours 3 Fe at 1.83–2.01 Å
O ×4 at 0.6203 0.0000 0.9313; neighbours 3 Fe at 1.86–1.91 Å
O ×4 at 0.5000 0.2034 0.5000; neighbours 3 Fe at 1.87–1.94 Å
O ×4 at 0.0000 0.1864 0.0000; neighbours 3 Fe at 1.89–1.97 Å
F ×4 at 0.6237 0.0000 0.3259; neighbours 3 Fe at 1.99–2.26 Å
F ×4 at 0.6270 0.5000 0.8192; neighbours 3 Fe at 2.00–2.14 Å
F ×4 at 0.6298 0.5000 0.4422; neighbours 3 Fe at 1.99–2.11 Å
Volume 126.8 Å³ per formula unit, formation energy -22.20 eV per formula unit

### Li2HClO
Space group Pnma (No. 62), 20 atoms in the conventional cell
Cell: a = 9.630 Å, b = 5.380 Å, c = 5.595 Å
Li ×8 at 0.3814 0.0001 0.5645; neighbours 2 O at 1.91 Å, 2 Cl at 2.39 Å
H ×4 at 0.0540 0.2500 0.7257; neighbours 1 O at 0.96 Å
Cl ×4 at 0.2049 0.2500 0.3837; neighbours 4 Li at 2.39 Å
O ×4 at 0.0201 0.2500 0.8878; neighbours 1 H at 0.96 Å, 4 Li at 1.91 Å
Volume 72.5 Å³ per formula unit, formation energy -9.47 eV per formula unit

### Co5Te4Cl4O11
Space group P-1 (No. 2), 48 atoms in the conventional cell
Cell: a = 8.185 Å, b = 10.250 Å, c = 10.266 Å, α = 110.69 °, β = 98.44 °, γ = 97.68 °
Co ×2 at 0.3931 0.7000 0.9999; neighbours 5 O at 2.02–2.25 Å, 1 Cl at 2.43 Å
Co ×2 at 0.6369 0.0802 0.1840; neighbours 4 O at 1.99–2.23 Å, 1 Cl at 2.31 Å
Co ×2 at 0.6005 0.4518 0.7620; neighbours 4 O at 2.01–2.27 Å, 2 Cl at 2.40–2.58 Å
Co ×2 at 0.4120 0.1162 0.5971; neighbours 5 O at 2.04–2.20 Å, 1 Cl at 2.41 Å
Co ×2 at 0.5933 0.6581 0.5700; neighbours 4 O at 1.97–2.17 Å, 2 Cl at 2.40–2.60 Å
Te ×2 at 0.7831 0.2135 0.5427; neighbours 4 O at 1.87–2.39 Å
Te ×2 at 0.7223 0.0046 0.7843; neighbours 3 O at 1.85–1.94 Å
Te ×2 at 0.2075 0.5557 0.6688; neighbours 4 O at 1.87–2.17 Å
Te ×2 at 0.7475 0.6781 0.1247; neighbours 3 O at 1.86–1.89 Å
Cl ×2 at 0.8268 0.3508 0.8788; neighbours 2 Co at 2.43–2.58 Å
Cl ×2 at 0.8122 0.6027 0.7127; neighbours 2 Co at 2.40 Å
Cl ×2 at 0.8180 0.9518 0.0653; neighbours 1 Co at 2.31 Å
Cl ×2 at 0.1770 0.2000 0.5059; neighbours 2 Co at 2.41–2.60 Å
O ×2 at 0.1531 0.6626 0.5493; neighbours 2 Te at 1.89–1.96 Å
O ×2 at 0.4417 0.2788 0.7954; neighbours 1 Te at 1.89 Å, 3 Co at 2.08–2.25 Å
O ×2 at 0.4176 0.5158 0.6182; neighbours 1 Te at 1.92 Å, 3 Co at 2.10–2.27 Å
O ×2 at 0.3978 0.3904 0.0533; neighbours 1 Te at 1.86 Å, 2 Co at 2.01–2.10 Å
O ×2 at 0.3632 0.9542 0.3802; neighbours 2 Te at 1.94–2.39 Å, 2 Co at 2.08–2.20 Å
O ×2 at 0.7288 0.5053 0.1508; neighbours 2 Te at 1.87–2.17 Å, 1 Co at 2.12 Å
O ×2 at 0.2928 0.9449 0.6276; neighbours 1 Te at 1.87 Å, 2 Co at 2.04 Å
O ×2 at 0.5738 0.8318 0.7250; neighbours 1 Te at 1.85 Å, 2 Co at 1.97–2.23 Å
O ×2 at 0.7055 0.2712 0.1777; neighbours 1 Te at 1.87 Å, 2 Co at 1.99–2.02 Å
O ×2 at 0.4217 0.7195 0.4298; neighbours 1 Te at 1.92 Å, 3 Co at 2.09–2.17 Å
O ×2 at 0.4290 0.9159 0.1044; neighbours 1 Te at 1.88 Å, 2 Co at 2.05–2.06 Å
Volume 390.4 Å³ per formula unit, formation energy -28.92 eV per formula unit

### MgEr2S4
Space group Pnma (No. 62), 28 atoms in the conventional cell
Cell: a = 13.330 Å, b = 7.787 Å, c = 6.434 Å
Er ×4 at 0.5000 0.0000 0.0000; neighbours 6 S at 2.67–2.73 Å
Er ×4 at 0.7292 0.7500 0.4909; neighbours 6 S at 2.68–2.78 Å
Mg ×4 at 0.5978 0.2500 0.4201; neighbours 4 S at 2.37–2.46 Å
S ×8 at 0.6711 0.0080 0.2329; neighbours 1 Mg at 2.44 Å, 3 Er at 2.72–2.78 Å
S ×4 at 0.5692 0.7500 0.7440; neighbours 1 Mg at 2.46 Å, 3 Er at 2.68–2.71 Å
S ×4 at 0.5907 0.2500 0.7882; neighbours 1 Mg at 2.37 Å, 3 Er at 2.67–2.73 Å
Volume 167.0 Å³ per formula unit, formation energy -15.33 eV per formula unit